## Relaxed crystal structures (computed, from a machine-learned potential, ±1.2 kcal/mol per atom)

### AsO2
Space group P2_1/c (No. 14), 36 atoms in the conventional cell
Cell: a = 12.178 Å, b = 4.334 Å, c = 10.965 Å, β = 114.84 °
As ×4 at 0.4591 0.7236 0.8245; neighbours 3 O at 1.77–1.86 Å
As ×4 at 0.9446 0.4476 0.3099; neighbours 3 O at 1.77–1.84 Å
As ×4 at 0.7404 0.5892 0.0132; neighbours 4 O at 1.70 Å
O ×4 at 0.5391 0.8365 0.7264; neighbours 2 As at 1.77–1.80 Å
O ×4 at 0.5980 0.7083 0.9844; neighbours 2 As at 1.71–1.86 Å
O ×4 at 0.7905 0.4618 0.1745; neighbours 2 As at 1.70–1.84 Å
O ×4 at 0.9858 0.8361 0.2998; neighbours 2 As at 1.77–1.80 Å
O ×4 at 0.7325 0.2946 0.9066; neighbours 1 As at 1.71 Å
O ×4 at 0.8271 0.8834 0.0008; neighbours 1 As at 1.70 Å
Volume 43.8 Å³ per formula unit, formation energy -76 kcal/mol

### Ho3ReO7
Space group Cmc2_1 (No. 36), 44 atoms in the conventional cell
Cell: a = 10.393 Å, b = 7.370 Å, c = 7.300 Å
Ho ×8 at 0.7760 0.2086 0.7501; neighbours 7 O at 2.22–2.45 Å
Ho ×4 at 0.5000 0.0444 0.9898; neighbours 9 O at 2.29–3.21 Å
Re ×4 at 0.5000 0.5025 0.0030; neighbours 6 O at 1.89–2.00 Å
O ×8 at 0.6264 0.6985 0.4608; neighbours 1 Re at 2.00 Å, 3 Ho at 2.29–2.34 Å
O ×8 at 0.6368 0.3325 0.5432; neighbours 1 Re at 1.89 Å, 3 Ho at 2.28–3.14 Å
O ×8 at 0.6336 0.9811 0.7484; neighbours 4 Ho at 2.22–2.35 Å
O ×4 at 0.5000 0.6055 0.7522; neighbours 2 Re at 1.98 Å, 3 Ho at 2.45–3.21 Å
Volume 139.8 Å³ per formula unit, formation energy -812 kcal/mol

### LiBiB2O5
Space group C2/c (No. 15), 72 atoms in the conventional cell
Cell: a = 8.263 Å, b = 11.703 Å, c = 9.842 Å, β = 110.00 °
Li ×8 at 0.7625 0.1384 0.3700; neighbours 4 O at 1.89–2.05 Å
Bi ×4 at 0.0000 0.9106 0.2500; neighbours 6 O at 2.20–2.68 Å
Bi ×4 at 0.5000 0.9222 0.2500; neighbours 6 O at 2.23–2.69 Å
B ×8 at 0.0917 0.7592 0.0932; neighbours 3 O at 1.36–1.38 Å
B ×8 at 0.6604 0.0562 0.0595; neighbours 3 O at 1.36–1.39 Å
O ×8 at 0.9678 0.8369 0.0279; neighbours 1 B at 1.36 Å, 1 Li at 1.89 Å, 1 Bi at 2.28 Å
O ×8 at 0.1760 0.7725 0.2398; neighbours 1 B at 1.38 Å, 1 Li at 2.00 Å, 1 Bi at 2.20 Å
O ×8 at 0.7035 0.0244 0.2014; neighbours 1 B at 1.37 Å, 1 Li at 2.05 Å, 2 Bi at 2.24–2.68 Å
O ×8 at 0.8513 0.5180 0.0497; neighbours 1 B at 1.36 Å, 1 Li at 2.00 Å, 1 Bi at 2.23 Å
O ×8 at 0.6268 0.8305 0.5162; neighbours 2 B at 1.38 Å, 1 Bi at 2.69 Å
Volume 111.8 Å³ per formula unit, formation energy -460 kcal/mol

### Ba7Ga4P9
Space group Pmmn (No. 59), 40 atoms in the conventional cell, origin choice 2
Cell: a = 9.863 Å, b = 16.489 Å, c = 6.638 Å
Ba ×4 at 0.2500 0.5349 0.4497; neighbours 8 P at 3.21–4.02 Å, 3 Ga at 3.39–3.95 Å, 9 Ba at 4.20–5.11 Å
Ba ×8 at 0.0283 0.6251 0.9414; neighbours 7 P at 3.17–3.51 Å, 3 Ga at 3.36–4.02 Å, 7 Ba at 4.11–4.61 Å
Ba ×2 at 0.2500 0.2500 0.3989; neighbours 6 P at 2.99–3.65 Å, 4 Ga at 3.18–3.40 Å, 6 Ba at 4.11–4.71 Å
Ga ×4 at 0.2500 0.1264 0.7658; neighbours 4 P at 2.34–2.46 Å, 4 Ba at 3.18–3.39 Å
Ga ×4 at 0.5736 0.2500 0.5747; neighbours 4 P at 2.40–2.46 Å, 7 Ba at 3.40–4.02 Å
P ×8 at 0.0425 0.1224 0.5609; neighbours 2 Ga at 2.40–2.46 Å, 5 Ba at 3.13–3.41 Å
P ×4 at 0.2500 0.0135 0.9808; neighbours 1 Ga at 2.34 Å, 6 Ba at 3.17–3.61 Å
P ×2 at 0.2500 0.7500 0.6882; neighbours 2 Ga at 2.46 Å, 6 Ba at 3.44–3.88 Å
P ×2 at 0.2500 0.7500 0.1648; neighbours 2 Ga at 2.45 Å, 6 Ba at 3.35–4.02 Å
P ×2 at 0.2500 0.2500 0.9491; neighbours 2 Ga at 2.37 Å, 6 Ba at 2.99–3.65 Å
Volume 539.8 Å³ per formula unit, formation energy -481 kcal/mol

### Pd7Zn3Ga4
Space group R3 (No. 146), 42 atoms in the conventional cell
Cell: a = 11.461 Å, c = 5.234 Å
Zn ×9 at 0.5671 0.6934 0.3263; neighbours 7 Pd at 2.59–2.68 Å, 4 Ga at 2.85–3.05 Å, 2 Zn at 2.88 Å
Ga ×9 at 0.8653 0.5618 0.6697; neighbours 7 Pd at 2.57–2.63 Å, 3 Zn at 2.85–3.05 Å, 2 Ga at 2.99 Å
Ga ×3 at 0.6667 0.3333 0.3126; neighbours 8 Pd at 2.53–2.71 Å, 3 Zn at 3.04 Å
Pd ×9 at 0.6383 0.5240 0.4922; neighbours 3 Ga at 2.54–2.59 Å, 4 Zn at 2.59–2.63 Å, 6 Pd at 2.90–3.13 Å
Pd ×9 at 0.1054 0.6379 0.4996; neighbours 5 Ga at 2.57–2.63 Å, 2 Zn at 2.64–2.68 Å, 6 Pd at 2.90–3.03 Å
Pd ×3 at 0.3333 0.6667 0.1631; neighbours 5 Ga at 2.53–2.71 Å, 3 Zn at 2.68 Å, 6 Pd at 2.95–3.03 Å
Volume 198.5 Å³ per formula unit, formation energy -226 kcal/mol

### PbN2Cl6
Space group C2/m (No. 12), 18 atoms in the conventional cell
Cell: a = 12.353 Å, b = 5.278 Å, c = 7.956 Å, β = 108.83 °
Pb ×2 at 0.0000 0.0000 0.0000; neighbours 6 Cl at 2.37–2.62 Å
N ×4 at 0.2340 0.0000 0.5914
Cl ×4 at 0.2978 0.5000 0.8759; neighbours 1 Pb at 2.37 Å
Cl ×8 at 0.4852 0.7576 0.2736; neighbours 1 Pb at 2.62 Å
Volume 245.5 Å³ per formula unit, formation energy 185 kcal/mol